Relaxed crystal structures (computed, from a machine-learned potential, ±5 kJ/mol per atom)

RbCO2
Space group Pbam (No. 55), 16 atoms in the conventional cell
Cell: a = 6.251 Å, b = 11.204 Å, c = 3.561 Å
Rb ×4 at 0.5942 0.1516 0.0000; neighbours 8 O at 2.91–2.98 Å
C ×4 at 0.5683 0.4408 0.5000; neighbours 2 O at 1.25 Å, 1 C at 1.58 Å
O ×4 at 0.9663 0.1558 0.5000; neighbours 1 C at 1.26 Å, 4 Rb at 2.91–2.93 Å
O ×4 at 0.7678 0.4523 0.5000; neighbours 1 C at 1.25 Å, 4 Rb at 2.95–2.98 Å
Volume 62.3 Å³ per formula unit, formation energy -674 kJ/mol

---

Dy4C5
Space group Pbam (No. 55), 18 atoms in the conventional cell
Cell: a = 6.520 Å, b = 11.855 Å, c = 3.632 Å
Dy ×4 at 0.8913 0.8036 0.0000; neighbours 9 C at 2.43–2.85 Å, 10 Dy at 3.47–3.72 Å
Dy ×4 at 0.7470 0.5420 0.5000; neighbours 5 C at 2.39–2.64 Å, 10 Dy at 3.37–3.72 Å
C ×2 at 0.5000 0.5000 0.0000; neighbours 6 Dy at 2.43–2.48 Å
C ×4 at 0.6407 0.7347 0.5000; neighbours 1 C at 1.33 Å, 5 Dy at 2.39–2.58 Å
C ×4 at 0.5947 0.8440 0.5000; neighbours 1 C at 1.33 Å, 6 Dy at 2.56–2.85 Å
Volume 140.4 Å³ per formula unit, formation energy -389 kJ/mol

* * *

Relaxed crystal structures (±0.7 kcal/mol per atom)

### K3Ni2O4
Space group P2_1/m (No. 11), 18 atoms in the conventional cell
Cell: a = 5.343 Å, b = 10.553 Å, c = 5.443 Å, β = 111.87 °
K ×2 at 0.2917 0.2500 0.7076; neighbours 4 O at 2.59–2.63 Å
K ×4 at 0.3472 0.5705 0.6473; neighbours 6 O at 2.67–2.91 Å
Ni ×2 at 0.0619 0.7500 0.9272; neighbours 4 O at 1.86 Å
Ni ×2 at 0.0000 0.5000 0.0000; neighbours 4 O at 1.80–1.87 Å
O ×4 at 0.2590 0.6175 0.1359; neighbours 2 Ni at 1.80–1.86 Å, 4 K at 2.63–2.91 Å
O ×4 at 0.8619 0.6167 0.7237; neighbours 2 Ni at 1.86 Å, 4 K at 2.59–2.82 Å
Volume 142.4 Å³ per formula unit, formation energy -293 kcal/mol

### Ca4Al3O10
Space group P1 (No. 1), 34 atoms in the conventional cell
Cell: a = 7.493 Å, b = 7.697 Å, c = 8.542 Å, α = 77.31 °, β = 76.17 °, γ = 83.72 °
Ca ×1 at 0.3976 0.8259 0.4730; neighbours 7 O at 2.27–2.64 Å
Ca ×1 at 0.5509 0.8079 0.9128; neighbours 6 O at 2.23–2.59 Å
Ca ×1 at 0.8041 0.7430 0.5422; neighbours 7 O at 2.29–3.15 Å
Ca ×1 at 0.0221 0.7972 0.8958; neighbours 7 O at 2.30–2.95 Å
Ca ×1 at 0.9458 0.1627 0.1255; neighbours 8 O at 2.23–2.97 Å
Ca ×1 at 0.1959 0.2694 0.4438; neighbours 6 O at 2.25–2.44 Å
Ca ×1 at 0.4439 0.1931 0.0892; neighbours 6 O at 2.23–2.58 Å
Ca ×1 at 0.6250 0.1876 0.5124; neighbours 7 O at 2.25–2.61 Å
Al ×1 at 0.7507 0.8343 0.2047; neighbours 5 O at 1.79–1.94 Å
Al ×1 at 0.2172 0.8683 0.1772; neighbours 4 O at 1.72–1.79 Å
Al ×1 at 0.6001 0.5414 0.2333; neighbours 5 O at 1.76–1.93 Å
Al ×1 at 0.2376 0.1671 0.8131; neighbours 5 O at 1.75–1.88 Å
Al ×1 at 0.4017 0.4588 0.7643; neighbours 5 O at 1.78–1.92 Å
Al ×1 at 0.7794 0.1246 0.8252; neighbours 4 O at 1.73–1.79 Å
O ×1 at 0.2084 0.0346 0.2959; neighbours 1 Al at 1.79 Å, 4 Ca at 2.40–2.70 Å
O ×1 at 0.2918 0.9824 0.9690; neighbours 2 Al at 1.79–1.81 Å, 4 Ca at 2.25–2.97 Å
O ×1 at 0.6933 0.9781 0.3573; neighbours 1 Al at 1.84 Å, 4 Ca at 2.25–2.66 Å
O ×1 at 0.5281 0.6513 0.7280; neighbours 1 Al at 1.78 Å, 3 Ca at 2.23–2.64 Å
O ×1 at 0.9957 0.8360 0.1663; neighbours 2 Al at 1.73–1.79 Å, 3 Ca at 2.35–3.15 Å
O ×1 at 0.3949 0.7113 0.2037; neighbours 2 Al at 1.72–1.93 Å, 2 Ca at 2.47–2.64 Å
O ×1 at 0.9393 0.4477 0.5568; neighbours 1 O at 1.35 Å, 2 Ca at 2.37 Å
O ×1 at 0.7540 0.6713 0.0599; neighbours 2 Al at 1.82–1.94 Å, 2 Ca at 2.23–2.33 Å
O ×1 at 0.2365 0.6578 0.7141; neighbours 1 Al at 1.90 Å, 2 Ca at 2.30 Å
O ×1 at 0.3350 0.3381 0.6258; neighbours 2 Al at 1.84–1.88 Å, 2 Ca at 2.25–2.44 Å
O ×1 at 0.6499 0.6562 0.3738; neighbours 2 Al at 1.76–1.84 Å, 2 Ca at 2.27 Å
O ×1 at 0.7810 0.3556 0.2716; neighbours 1 Al at 1.89 Å, 2 Ca at 2.23–2.30 Å
O ×1 at 0.2444 0.3343 0.9380; neighbours 2 Al at 1.82–1.85 Å, 2 Ca at 2.24–2.71 Å
O ×1 at 0.0589 0.5551 0.4445; neighbours 1 O at 1.35 Å, 2 Ca at 2.32–2.37 Å
O ×1 at 0.6028 0.2845 0.7896; neighbours 2 Al at 1.74–1.92 Å, 2 Ca at 2.53–2.60 Å
O ×1 at 0.0016 0.1502 0.8376; neighbours 2 Al at 1.73–1.75 Å, 2 Ca at 2.42–2.65 Å
O ×1 at 0.4766 0.3470 0.2721; neighbours 1 Al at 1.77 Å, 3 Ca at 2.23–2.58 Å
O ×1 at 0.3406 0.0534 0.6374; neighbours 1 Al at 1.87 Å, 3 Ca at 2.38–2.44 Å
O ×1 at 0.7024 0.0178 0.0357; neighbours 2 Al at 1.79–1.86 Å, 4 Ca at 2.25–2.95 Å
O ×1 at 0.7928 0.9560 0.7103; neighbours 1 Al at 1.77 Å, 4 Ca at 2.38–2.64 Å
Volume 232.9 Å³ per formula unit, formation energy -1119 kcal/mol

### Li8CuTi16S32
Space group P1 (No. 1), 57 atoms in the conventional cell
Cell: a = 6.994 Å, b = 6.997 Å, c = 23.252 Å, α = 90.12 °, β = 98.55 °, γ = 119.91 °
Li ×1 at 0.2436 0.1178 0.8615; neighbours 6 S at 2.37–2.72 Å
Li ×1 at 0.4980 0.5007 0.5007; neighbours 6 S at 2.49–2.51 Å
Li ×1 at 0.9973 0.2519 0.7493; neighbours 6 S at 2.49–2.53 Å
Li ×1 at 0.2527 0.6289 0.3769; neighbours 6 S at 2.49–2.53 Å
Li ×1 at 0.7498 0.3749 0.6241; neighbours 6 S at 2.49 Å
Li ×1 at 0.9984 0.7527 0.2512; neighbours 6 S at 2.49–2.52 Å
Li ×1 at 0.7463 0.8731 0.1234; neighbours 6 S at 2.47–2.54 Å
Li ×1 at 0.0001 0.2471 0.2515; neighbours 6 S at 2.50–2.52 Å
Ti ×1 at 0.2571 0.6305 0.8736; neighbours 6 S at 2.41–2.47 Å
Ti ×1 at 0.2492 0.8750 0.6246; neighbours 6 S at 2.43 Å
Ti ×1 at 0.7478 0.6261 0.8737; neighbours 6 S at 2.43–2.45 Å
Ti ×1 at 0.0028 0.5000 0.0045; neighbours 6 S at 2.39–2.50 Å
Ti ×1 at 0.4987 0.7470 0.7458; neighbours 6 S at 2.39–2.46 Å
Ti ×1 at 0.7432 0.1164 0.8737; neighbours 6 S at 2.41–2.47 Å
Ti ×1 at 0.7501 0.8754 0.6244; neighbours 6 S at 2.44 Å
Ti ×1 at 0.2488 0.3744 0.6243; neighbours 6 S at 2.44–2.46 Å
Ti ×1 at 0.0013 0.0021 0.5016; neighbours 6 S at 2.42–2.46 Å
Ti ×1 at 0.7521 0.6278 0.3775; neighbours 6 S at 2.43–2.47 Å
Ti ×1 at 0.2528 0.1240 0.3774; neighbours 6 S at 2.43–2.47 Å
Ti ×1 at 0.2492 0.8667 0.1250; neighbours 6 S at 2.43–2.49 Å
Ti ×1 at 0.7477 0.1247 0.3771; neighbours 6 S at 2.42–2.47 Å
Ti ×1 at 0.2492 0.3815 0.1250; neighbours 6 S at 2.43–2.49 Å
Ti ×1 at 0.4995 0.2509 0.2495; neighbours 6 S at 2.44–2.47 Å
Ti ×1 at 0.7560 0.3777 0.1253; neighbours 6 S at 2.43–2.47 Å
Cu ×1 at 0.3142 0.1581 0.9730; neighbours 4 S at 2.20–2.27 Å
S ×1 at 0.1172 0.7985 0.9362; neighbours 1 Cu at 2.27 Å, 3 Ti at 2.45–2.50 Å, 1 Li at 2.70 Å
S ×1 at 0.1170 0.3186 0.9356; neighbours 1 Cu at 2.26 Å, 3 Ti at 2.47–2.49 Å, 1 Li at 2.72 Å
S ×1 at 0.6231 0.8108 0.9342; neighbours 3 Ti at 2.41 Å
S ×1 at 0.3803 0.9304 0.8108; neighbours 1 Li at 2.37 Å, 3 Ti at 2.42–2.46 Å
S ×1 at 0.8646 0.9304 0.8111; neighbours 2 Li at 2.39–2.51 Å, 3 Ti at 2.44–2.46 Å
S ×1 at 0.3807 0.4465 0.8111; neighbours 2 Li at 2.39–2.51 Å, 3 Ti at 2.44–2.46 Å
S ×1 at 0.6371 0.3187 0.9362; neighbours 1 Cu at 2.27 Å, 3 Ti at 2.45–2.49 Å, 1 Li at 2.70 Å
S ×1 at 0.1298 0.5667 0.6863; neighbours 3 Ti at 2.42–2.46 Å, 2 Li at 2.50 Å
S ×1 at 0.6208 0.5652 0.6859; neighbours 3 Ti at 2.39–2.45 Å, 1 Li at 2.50 Å
S ×1 at 0.1204 0.8166 0.4383; neighbours 3 Ti at 2.43–2.45 Å, 1 Li at 2.49 Å
S ×1 at 0.3755 0.6893 0.5647; neighbours 3 Ti at 2.43–2.45 Å, 1 Li at 2.49 Å
S ×1 at 0.8770 0.4380 0.8153; neighbours 3 Ti at 2.44–2.47 Å, 1 Li at 2.49 Å
S ×1 at 0.1233 0.0614 0.6846; neighbours 3 Ti at 2.43 Å, 1 Li at 2.53 Å
S ×1 at 0.3689 0.1830 0.5629; neighbours 3 Ti at 2.43–2.45 Å, 2 Li at 2.50 Å
S ×1 at 0.8799 0.6945 0.5628; neighbours 3 Ti at 2.43–2.45 Å, 2 Li at 2.50 Å
S ×1 at 0.3810 0.9465 0.3138; neighbours 3 Ti at 2.44–2.47 Å, 2 Li at 2.51 Å
S ×1 at 0.6194 0.0562 0.6862; neighbours 3 Ti at 2.42–2.46 Å, 2 Li at 2.50 Å
S ×1 at 0.1194 0.3054 0.4379; neighbours 3 Ti at 2.45 Å, 2 Li at 2.50 Å
S ×1 at 0.6318 0.8181 0.4384; neighbours 3 Ti at 2.43–2.46 Å, 2 Li at 2.49 Å
S ×1 at 0.8761 0.9385 0.3164; neighbours 3 Ti at 2.45–2.47 Å, 2 Li at 2.49 Å
S ×1 at 0.6250 0.3127 0.4367; neighbours 3 Ti at 2.42–2.44 Å, 1 Li at 2.51 Å
S ×1 at 0.8789 0.1841 0.5629; neighbours 3 Ti at 2.42–2.44 Å, 1 Li at 2.49 Å
S ×1 at 0.3809 0.4340 0.3144; neighbours 3 Ti at 2.46–2.47 Å, 2 Li at 2.51 Å
S ×1 at 0.1267 0.5635 0.1874; neighbours 3 Ti at 2.43–2.45 Å, 2 Li at 2.52 Å
S ×1 at 0.3698 0.6840 0.0625; neighbours 3 Ti at 2.39–2.43 Å, 1 Li at 2.47 Å
S ×1 at 0.8683 0.4342 0.3142; neighbours 3 Ti at 2.47 Å, 3 Li at 2.51–2.53 Å
S ×1 at 0.6214 0.5564 0.1875; neighbours 3 Ti at 2.44–2.47 Å, 2 Li at 2.50–2.52 Å
S ×1 at 0.1310 0.0656 0.1870; neighbours 3 Ti at 2.44–2.49 Å, 3 Li at 2.50–2.54 Å
S ×1 at 0.6218 0.0656 0.1875; neighbours 3 Ti at 2.44–2.47 Å, 2 Li at 2.51 Å
S ×1 at 0.3794 0.1887 0.0689; neighbours 1 Cu at 2.20 Å, 3 Ti at 2.43 Å
S ×1 at 0.8801 0.6845 0.0633; neighbours 3 Ti at 2.39–2.44 Å, 1 Li at 2.49 Å
S ×1 at 0.8802 0.1944 0.0632; neighbours 3 Ti at 2.39–2.44 Å, 1 Li at 2.49 Å
Volume 971.6 Å³ per formula unit, formation energy -1981 kcal/mol

### NaCaAlSi2O7
Space group P2_1 (No. 4), 24 atoms in the conventional cell
Cell: a = 5.034 Å, b = 7.592 Å, c = 7.615 Å, β = 91.19 °
Na ×2 at 0.0106 0.8391 0.9295; neighbours 8 O at 2.41–2.95 Å
Ca ×2 at 0.0103 0.1554 0.5946; neighbours 8 O at 2.37–2.70 Å
Al ×2 at 0.5008 0.5004 0.7453; neighbours 4 O at 1.74–1.77 Å
Si ×2 at 0.4572 0.6417 0.1102; neighbours 4 O at 1.58–1.66 Å
Si ×2 at 0.4473 0.3576 0.3941; neighbours 4 O at 1.58–1.65 Å
O ×2 at 0.3316 0.5953 0.9183; neighbours 1 Si at 1.62 Å, 1 Al at 1.74 Å, 2 Na at 2.46–2.86 Å
O ×2 at 0.2929 0.4245 0.5710; neighbours 1 Si at 1.65 Å, 1 Al at 1.77 Å, 2 Ca at 2.50–2.63 Å
O ×2 at 0.6893 0.6681 0.6494; neighbours 1 Si at 1.63 Å, 1 Al at 1.76 Å, 1 Ca at 2.42 Å, 1 Na at 2.95 Å
O ×2 at 0.6887 0.3211 0.8213; neighbours 1 Si at 1.64 Å, 1 Al at 1.75 Å, 1 Na at 2.41 Å, 1 Ca at 2.70 Å
O ×2 at 0.6725 0.9915 0.7577; neighbours 2 Si at 1.64–1.66 Å, 1 Na at 2.42 Å, 1 Ca at 2.46 Å
O ×2 at 0.7706 0.6467 0.1275; neighbours 1 Si at 1.58 Å, 1 Ca at 2.37 Å, 2 Na at 2.44–2.62 Å
O ×2 at 0.7606 0.3586 0.4148; neighbours 1 Si at 1.58 Å, 2 Ca at 2.40–2.53 Å, 1 Na at 2.89 Å
Volume 145.5 Å³ per formula unit, formation energy -899 kcal/mol